# Crystal structures (calculated, ±1.2 kcal/mol per atom)

Na3MgInSiS2O12
Space group Cc (No. 9), 240 atoms in the conventional cell
Cell: a = 15.445 Å, b = 8.894 Å, c = 21.833 Å, β = 90.17 °
Na ×4 at 0.0061 0.6362 0.7408
Na ×4 at 0.3238 0.7089 0.7776
Na ×4 at 0.1755 0.1506 0.4112
Na ×4 at 0.4754 0.1842 0.4182
Na ×4 at 0.3470 0.6419 0.0703
Na ×4 at 0.0140 0.6618 0.1036
Na ×4 at 0.0016 0.9982 0.5005
Na ×4 at 0.1698 0.4924 0.1704
Na ×4 at 0.3349 0.0293 0.8364
Mg ×4 at 0.0040 0.0102 0.6456
Mg ×4 at 0.1659 0.5111 0.3152
Mg ×4 at 0.3348 0.9849 0.9819
In ×4 at 0.4920 0.4938 0.3480
In ×4 at 0.1701 0.4936 0.0184
In ×4 at 0.3377 0.0023 0.6823
Si ×4 at 0.0013 0.3088 0.7494
Si ×4 at 0.3133 0.3530 0.4168
Si ×4 at 0.4890 0.8396 0.0805
S ×4 at 0.3496 0.3597 0.7395
S ×4 at 0.1476 0.8629 0.7525
S ×4 at 0.1684 0.8032 0.4143
S ×4 at 0.0157 0.3485 0.4168
S ×4 at 0.3307 0.2890 0.0864
S ×4 at 0.1832 0.8578 0.0795
O ×4 at 0.4991 0.7016 0.6906
O ×4 at 0.3890 0.4028 0.6817
O ×4 at 0.0908 0.9104 0.7036
O ×4 at 0.4842 0.2874 0.3122
O ×4 at 0.1106 0.0942 0.3128
O ×4 at 0.4172 0.6401 0.2887
O ×4 at 0.1698 0.7155 0.3584
O ×4 at 0.0553 0.4193 0.3633
O ×4 at 0.2490 0.3938 0.3615
O ×4 at 0.1535 0.2930 0.9681
O ×4 at 0.2716 0.5969 0.9822
O ×4 at 0.0655 0.6182 0.9730
O ×4 at 0.3192 0.1765 0.0391
O ×4 at 0.2191 0.8991 0.0200
O ×4 at 0.4292 0.8790 0.0221
O ×4 at 0.3260 0.7790 0.6480
O ×4 at 0.4443 0.0885 0.6425
O ×4 at 0.2274 0.0603 0.6288
O ×4 at 0.4144 0.6337 0.5785
O ×4 at 0.4972 0.3403 0.5856
O ×4 at 0.0904 0.1084 0.5801
O ×4 at 0.0937 0.9095 0.4148
O ×4 at 0.0179 0.1827 0.4115
O ×4 at 0.4094 0.4312 0.4163
O ×4 at 0.0852 0.5828 0.2512
O ×4 at 0.1568 0.3016 0.2505
O ×4 at 0.2784 0.5379 0.2534
O ×4 at 0.2620 0.4047 0.0859
O ×4 at 0.1940 0.6939 0.0908
O ×4 at 0.0812 0.4342 0.0812
O ×4 at 0.2477 0.1084 0.9200
O ×4 at 0.3252 0.8300 0.9141
O ×4 at 0.4267 0.0982 0.9221
O ×4 at 0.4139 0.9219 0.7530
O ×4 at 0.3165 0.2044 0.7382
O ×4 at 0.2348 0.9307 0.7501
Volume 249.9 Å³ per formula unit, formation energy -1023 kcal/mol

---

Na8ZnTi3Si4P2O24
Space group P1 (No. 1), 126 atoms in the conventional cell
Cell: a = 8.883 Å, b = 8.889 Å, c = 21.359 Å, α = 89.79 °, β = 89.90 °, γ = 60.03 °
Na: neighbours 6 to 8 O at 2.27–3.04 Å
Ti: neighbours 6 O at 1.81–2.17 Å
Zn: neighbours 5 O at 1.94–2.29 Å
Si: neighbours 4 O at 1.59–1.67 Å
P: neighbours 4 O at 1.51–1.57 Å
O: neighbours 0 to 1 P at 1.51–1.57 Å, 0 to 1 Zn at 1.94–2.29 Å, 0 to 3 Na at 2.27–3.04 Å, 0 to 1 Ti at 1.81–2.17 Å, 0 to 1 Si at 1.59–1.67 Å
Volume 487.0 Å³ per formula unit, formation energy -2697 kcal/mol

---

Ga3Sn
Space group Fm-3m (No. 225), 16 atoms in the conventional cell
Cell: a = 6.904 Å
Ga ×8 at 0.2500 0.2500 0.7500
Ga ×4 at 0.0000 0.0000 0.0000
Sn ×4 at 0.0000 0.0000 0.5000
Volume 82.3 Å³ per formula unit, formation energy 8 kcal/mol
Same arrangement of atoms: GeBi3, Tl3Ge, Pt3Cl

# Crystal structures (±0.04 eV per atom)

FeV3P6O24
Space group R3 (No. 146), 102 atoms in the conventional cell
Cell: a = 8.275 Å, c = 21.287 Å
V ×3; neighbours 6 O at 1.80–1.91 Å
V ×3; neighbours 6 O at 1.81–1.85 Å
V ×3; neighbours 6 O at 1.78–1.93 Å
Fe ×3; neighbours 6 O at 1.96–1.99 Å
P ×9; neighbours 4 O at 1.49–1.57 Å
P ×9; neighbours 4 O at 1.49–1.57 Å
O ×9; neighbours 1 P at 1.52 Å, 1 V at 1.85 Å
O ×9; neighbours 1 P at 1.57 Å, 1 V at 1.80 Å
O ×9; neighbours 1 P at 1.55 Å, 1 V at 1.81 Å
O ×9; neighbours 1 P at 1.49 Å, 1 Fe at 1.99 Å
O ×9; neighbours 1 P at 1.53 Å, 1 V at 1.91 Å
O ×9; neighbours 1 P at 1.49 Å, 1 Fe at 1.96 Å
O ×9; neighbours 1 P at 1.57 Å, 1 V at 1.78 Å
O ×9; neighbours 1 P at 1.51 Å, 1 V at 1.93 Å
Volume 420.8 Å³ per formula unit, formation energy -77.96 eV per formula unit

ThTi2O6
Space group C2/m (No. 12), 18 atoms in the conventional cell
Cell: a = 9.817 Å, b = 3.813 Å, c = 7.012 Å, β = 119.39 °
Th ×2; neighbours 8 O at 2.31–2.80 Å
Ti ×4; neighbours 6 O at 1.85–2.09 Å
O ×4; neighbours 3 Ti at 1.97–2.09 Å, 1 Th at 2.80 Å
O ×4; neighbours 1 Ti at 1.87 Å, 2 Th at 2.33 Å
O ×4; neighbours 2 Ti at 1.85–2.04 Å, 1 Th at 2.31 Å
Volume 114.4 Å³ per formula unit, formation energy -32.38 eV per formula unit